Crystal structures (calculated, from a machine-learned potential, ±0.7 kcal/mol per atom)

### Li4Mn3Cr2Ti3O16
Space group P1 (No. 1), 28 atoms in the conventional cell
Cell: a = 5.749 Å, b = 5.829 Å, c = 9.413 Å, α = 89.87 °, β = 89.42 °, γ = 60.89 °
Li ×1 at 0.3398 0.3175 0.8926; neighbours 4 O at 1.92–2.01 Å
Li ×1 at 0.0051 0.9989 0.9940; neighbours 4 O at 1.75–1.97 Å
Li ×1 at 0.0059 0.0158 0.4961; neighbours 4 O at 1.75–1.96 Å
Li ×1 at 0.6639 0.6759 0.3968; neighbours 4 O at 1.91–1.99 Å
Ti ×1 at 0.1501 0.6669 0.2075; neighbours 6 O at 1.89–2.11 Å, 1 Mn at 2.87 Å
Ti ×1 at 0.6569 0.1842 0.2205; neighbours 6 O at 1.87–2.10 Å, 1 Mn at 2.84 Å
Ti ×1 at 0.8221 0.8440 0.7106; neighbours 6 O at 1.93–2.04 Å, 2 Mn at 2.84–2.89 Å
Mn ×1 at 0.1731 0.1637 0.2124; neighbours 6 O at 1.89–2.17 Å, 2 Ti at 2.84–2.87 Å
Mn ×1 at 0.3382 0.8241 0.7139; neighbours 6 O at 1.91–2.18 Å, 1 Ti at 2.84 Å
Mn ×1 at 0.8363 0.3420 0.7154; neighbours 6 O at 1.88–2.00 Å, 1 Ti at 2.89 Å
Cr ×1 at 0.3216 0.3489 0.4858; neighbours 6 O at 1.96–2.09 Å
Cr ×1 at 0.6702 0.6497 0.9816; neighbours 6 O at 1.95–2.07 Å
O ×1 at 0.1573 0.6845 0.6004; neighbours 1 Mn at 1.93 Å, 1 Li at 1.96 Å, 1 Ti at 1.97 Å, 1 Cr at 2.02 Å
O ×1 at 0.4891 0.4799 0.3378; neighbours 2 Ti at 1.87–2.11 Å, 1 Li at 1.94 Å, 1 Cr at 2.03 Å
O ×1 at 0.3361 0.3254 0.1058; neighbours 1 Mn at 1.90 Å, 2 Ti at 1.95–1.98 Å, 1 Li at 2.01 Å
O ×1 at 0.0028 0.0010 0.3101; neighbours 1 Li at 1.75 Å, 1 Mn at 1.89 Å, 2 Ti at 1.94–1.96 Å
O ×1 at 0.0001 0.0086 0.8083; neighbours 1 Li at 1.75 Å, 2 Mn at 1.91 Å, 1 Ti at 1.95 Å
O ×1 at 0.6716 0.1663 0.6042; neighbours 1 Ti at 1.93 Å, 1 Li at 1.95 Å, 1 Mn at 2.00 Å, 1 Cr at 2.09 Å
O ×1 at 0.0341 0.5078 0.3471; neighbours 1 Ti at 1.90 Å, 1 Li at 1.91 Å, 1 Cr at 1.96 Å, 1 Mn at 2.17 Å
O ×1 at 0.4749 0.0482 0.3433; neighbours 1 Ti at 1.96 Å, 1 Li at 1.96 Å, 1 Mn at 1.97 Å, 1 Cr at 2.03 Å
O ×1 at 0.8326 0.8328 0.1025; neighbours 2 Ti at 1.89–2.10 Å, 1 Li at 1.97 Å, 1 Cr at 2.07 Å
O ×1 at 0.1455 0.1938 0.5989; neighbours 1 Li at 1.87 Å, 2 Mn at 1.89–2.18 Å, 1 Cr at 1.96 Å
O ×1 at 0.5225 0.9475 0.8400; neighbours 1 Ti at 1.94 Å, 1 Li at 1.95 Å, 1 Mn at 1.95 Å, 1 Cr at 2.02 Å
O ×1 at 0.9663 0.5171 0.8352; neighbours 1 Mn at 1.91 Å, 1 Li at 1.96 Å, 1 Cr at 2.02 Å, 1 Ti at 2.04 Å
O ×1 at 0.6689 0.6605 0.6077; neighbours 2 Mn at 1.92 Å, 1 Ti at 1.95 Å, 1 Li at 1.99 Å
O ×1 at 0.3351 0.8015 0.0943; neighbours 1 Ti at 1.91 Å, 1 Li at 1.93 Å, 1 Cr at 1.98 Å, 1 Mn at 2.15 Å
O ×1 at 0.5466 0.4837 0.8437; neighbours 2 Mn at 1.88–2.14 Å, 1 Li at 1.92 Å, 1 Cr at 1.95 Å
O ×1 at 0.8421 0.3187 0.1009; neighbours 1 Li at 1.91 Å, 1 Ti at 1.95 Å, 1 Mn at 1.98 Å, 1 Cr at 2.03 Å
Volume 275.5 Å³ per formula unit, formation energy -1645 kcal/mol

### Li4Mn4CrTi4O18
Space group Pbam (No. 55), 62 atoms in the conventional cell
Cell: a = 9.099 Å, b = 24.159 Å, c = 2.879 Å
Li ×4 at 0.6946 0.4912 0.5000; neighbours 5 O at 2.04–2.14 Å
Li ×4 at 0.6767 0.6931 0.5000; neighbours 5 O at 2.17–2.21 Å
Ti ×4 at 0.4823 0.6007 0.5000; neighbours 6 O at 1.88–2.05 Å, 2 Ti at 2.88 Å
Ti ×4 at 0.6856 0.3084 0.0000; neighbours 6 O at 1.91–2.04 Å, 2 Ti at 2.88 Å
Mn ×4 at 0.4756 0.8174 0.5000; neighbours 6 O at 1.91–2.43 Å
Mn ×4 at 0.6684 0.0827 0.0000; neighbours 6 O at 1.90–1.94 Å
Cr ×2 at 0.5000 0.0000 0.5000; neighbours 6 O at 1.98 Å
O ×4 at 0.4710 0.9181 0.5000; neighbours 3 Mn at 1.92–2.43 Å, 1 Cr at 2.00 Å
O ×4 at 0.5697 0.4455 0.0000; neighbours 2 Ti at 1.88 Å, 2 Li at 2.14 Å
O ×4 at 0.5220 0.6592 0.0000; neighbours 3 Ti at 2.04 Å, 2 Li at 2.17 Å
O ×4 at 0.6597 0.1615 0.0000; neighbours 3 Mn at 1.90–1.96 Å, 2 Li at 2.21 Å
O ×4 at 0.6530 0.2578 0.5000; neighbours 2 Ti at 1.91 Å, 1 Mn at 2.16 Å, 1 Li at 2.20 Å
O ×4 at 0.6497 0.0039 0.0000; neighbours 1 Mn at 1.91 Å, 2 Cr at 1.98 Å, 2 Li at 2.04 Å
O ×4 at 0.6024 0.7962 0.0000; neighbours 2 Mn at 1.91 Å, 1 Ti at 1.95 Å
O ×4 at 0.7081 0.3622 0.5000; neighbours 3 Ti at 1.95 Å
O ×4 at 0.6883 0.5793 0.5000; neighbours 2 Mn at 1.94 Å, 1 Ti at 1.94 Å, 1 Li at 2.13 Å
Volume 316.5 Å³ per formula unit, formation energy -1836 kcal/mol

### Li4Mn3Cr3V2O16
Space group P1 (No. 1), 28 atoms in the conventional cell
Cell: a = 5.707 Å, b = 5.734 Å, c = 9.327 Å, α = 89.28 °, β = 89.72 °, γ = 60.81 °
Li ×1 at 0.6647 0.6658 0.8993; neighbours 4 O at 1.91–1.94 Å
Li ×1 at 0.9974 0.0117 0.9951; neighbours 4 O at 1.75–1.93 Å
Li ×1 at 0.0098 0.0011 0.4937; neighbours 4 O at 1.73–1.98 Å
Li ×1 at 0.3347 0.3254 0.3954; neighbours 4 O at 1.90–1.97 Å
Mn ×1 at 0.8252 0.3461 0.2157; neighbours 6 O at 1.87–2.01 Å
Mn ×1 at 0.6625 0.1729 0.7146; neighbours 6 O at 1.89–2.24 Å, 1 Mn at 2.81 Å
Mn ×1 at 0.1739 0.1645 0.7152; neighbours 6 O at 1.88–1.98 Å, 1 Mn at 2.81 Å
V ×1 at 0.6732 0.6765 0.4877; neighbours 6 O at 1.75–2.07 Å
V ×1 at 0.3279 0.3488 0.9920; neighbours 6 O at 1.86–2.13 Å
Cr ×1 at 0.8271 0.8347 0.2124; neighbours 6 O at 1.93–2.02 Å
Cr ×1 at 0.3378 0.8315 0.2142; neighbours 6 O at 1.93–2.05 Å
Cr ×1 at 0.1729 0.6545 0.7149; neighbours 6 O at 1.94–2.01 Å
O ×1 at 0.8512 0.7976 0.5854; neighbours 1 V at 1.75 Å, 1 Li at 1.98 Å, 1 Cr at 2.01 Å, 1 Mn at 2.24 Å
O ×1 at 0.5201 0.9587 0.3439; neighbours 1 Li at 1.90 Å, 1 V at 1.94 Å, 2 Cr at 1.96 Å
O ×1 at 0.6686 0.6603 0.1053; neighbours 1 Mn at 1.87 Å, 1 Li at 1.92 Å, 2 Cr at 1.93 Å
O ×1 at 0.9932 0.0130 0.3087; neighbours 1 Li at 1.73 Å, 1 Mn at 1.87 Å, 2 Cr at 1.93 Å
O ×1 at 0.9988 0.9978 0.8081; neighbours 1 Li at 1.75 Å, 2 Mn at 1.89 Å, 1 Cr at 1.94 Å
O ×1 at 0.3346 0.8360 0.6006; neighbours 1 Li at 1.90 Å, 1 Mn at 1.97 Å, 1 V at 1.99 Å, 1 Cr at 1.99 Å
O ×1 at 0.9627 0.5138 0.3362; neighbours 1 Mn at 1.89 Å, 1 Li at 1.93 Å, 1 Cr at 1.97 Å, 1 V at 2.03 Å
O ×1 at 0.5271 0.5114 0.3403; neighbours 1 Mn at 1.89 Å, 1 Li at 1.93 Å, 1 Cr at 1.99 Å, 1 V at 2.07 Å
O ×1 at 0.1608 0.6745 0.0966; neighbours 1 V at 1.91 Å, 1 Li at 1.93 Å, 2 Cr at 1.98 Å
O ×1 at 0.8413 0.3207 0.5995; neighbours 1 Li at 1.89 Å, 2 Mn at 1.93–1.98 Å, 1 V at 2.05 Å
O ×1 at 0.4594 0.4947 0.8556; neighbours 1 V at 1.86 Å, 1 Li at 1.91 Å, 1 Cr at 1.94 Å, 1 Mn at 2.11 Å
O ×1 at 0.0348 0.4663 0.8365; neighbours 1 Mn at 1.90 Å, 1 Li at 1.94 Å, 1 Cr at 1.97 Å, 1 V at 2.06 Å
O ×1 at 0.3385 0.3233 0.6071; neighbours 2 Mn at 1.88–1.90 Å, 1 Cr at 1.95 Å, 1 Li at 1.97 Å
O ×1 at 0.6631 0.1810 0.0988; neighbours 1 Li at 1.93 Å, 1 V at 1.94 Å, 1 Mn at 1.96 Å, 1 Cr at 2.02 Å
O ×1 at 0.4772 0.0372 0.8379; neighbours 2 Mn at 1.90–1.95 Å, 1 Li at 1.94 Å, 1 V at 2.13 Å
O ×1 at 0.1620 0.1804 0.0970; neighbours 1 Li at 1.91 Å, 1 V at 1.91 Å, 1 Mn at 2.01 Å, 1 Cr at 2.05 Å
Volume 266.4 Å³ per formula unit, formation energy -1474 kcal/mol

### Li10Mn2Cr3V3O16
Space group Cm (No. 8), 68 atoms in the conventional cell
Cell: a = 10.206 Å, b = 5.882 Å, c = 9.828 Å, β = 90.19 °
Li ×2 at 0.4979 0.5000 0.5135; neighbours 4 O at 1.82 Å
Li ×2 at 0.4984 0.5000 0.0156; neighbours 4 O at 1.82 Å
Li ×2 at 0.1659 0.5000 0.2257; neighbours 6 O at 2.02–2.17 Å
Li ×4 at 0.0997 0.2964 0.4389; neighbours 6 O at 1.94–2.45 Å
Li ×2 at 0.3039 0.5000 0.4363; neighbours 6 O at 1.93–2.45 Å
Li ×2 at 0.3324 0.0000 0.7255; neighbours 6 O at 2.02–2.18 Å
Li ×4 at 0.4024 0.7921 0.9374; neighbours 6 O at 1.94–2.44 Å
Li ×2 at 0.1969 0.0000 0.9401; neighbours 6 O at 1.94–2.42 Å
Mn ×2 at 0.1672 0.5000 0.9766; neighbours 6 O at 2.14–2.21 Å
Mn ×2 at 0.3344 0.0000 0.4749; neighbours 6 O at 2.16–2.19 Å
V ×4 at 0.0837 0.2531 0.7140; neighbours 6 O at 2.00–2.09 Å
V ×2 at 0.1685 0.0000 0.2143; neighbours 6 O at 1.99–2.10 Å
Cr ×2 at 0.3311 0.5000 0.7131; neighbours 6 O at 2.01 Å
Cr ×4 at 0.4156 0.7525 0.2134; neighbours 6 O at 2.00–2.03 Å
O ×2 at 0.3404 0.5000 0.1005; neighbours 4 Li at 1.82–2.43 Å, 2 Cr at 2.00 Å, 1 Mn at 2.14 Å
O ×4 at 0.2462 0.2577 0.8278; neighbours 3 Li at 1.94–2.02 Å, 1 V at 2.00 Å, 1 Cr at 2.01 Å, 1 Mn at 2.20 Å
O ×4 at 0.0797 0.2363 0.1005; neighbours 4 Li at 1.82–2.44 Å, 1 V at 2.00 Å, 1 Cr at 2.01 Å, 1 Mn at 2.17 Å
O ×2 at 0.1710 0.5000 0.5918; neighbours 1 Cr at 2.02 Å, 3 Li at 2.05 Å, 2 V at 2.09 Å
O ×2 at 0.5048 0.0000 0.8281; neighbours 3 Li at 1.94–2.03 Å, 2 V at 2.00 Å, 1 Mn at 2.21 Å
O ×4 at 0.4211 0.7388 0.6009; neighbours 4 Li at 1.82–2.45 Å, 1 V at 2.00 Å, 1 Cr at 2.01 Å, 1 Mn at 2.16 Å
O ×2 at 0.4942 0.0000 0.3282; neighbours 3 Li at 1.94–2.02 Å, 2 Cr at 2.01 Å, 1 Mn at 2.18 Å
O ×4 at 0.2525 0.7590 0.3275; neighbours 3 Li at 1.93–2.02 Å, 1 V at 1.99 Å, 1 Cr at 2.01 Å, 1 Mn at 2.19 Å
O ×2 at 0.3379 0.0000 0.0952; neighbours 2 Cr at 2.02 Å, 3 Li at 2.08 Å, 1 V at 2.09 Å
O ×2 at 0.1568 0.0000 0.5994; neighbours 4 Li at 1.83–2.42 Å, 2 V at 2.01 Å, 1 Mn at 2.19 Å
O ×2 at 0.4945 0.5000 0.3274; neighbours 4 Li at 1.83–2.32 Å, 2 Cr at 2.03 Å, 1 V at 2.10 Å
O ×2 at 0.4941 0.5000 0.8301; neighbours 4 Li at 1.82–2.33 Å, 1 Cr at 2.02 Å, 2 V at 2.09 Å
Volume 295.0 Å³ per formula unit, formation energy -1802 kcal/mol

### Li4Mn3Cr2V3O16
Space group P1 (No. 1), 28 atoms in the conventional cell
Cell: a = 5.750 Å, b = 5.752 Å, c = 9.395 Å, α = 90.72 °, β = 90.97 °, γ = 119.44 °
Li ×1 at 0.6709 0.3363 0.1062; neighbours 4 O at 1.91–1.96 Å
Li ×1 at 0.9816 0.9913 0.0055; neighbours 4 O at 1.74–1.95 Å
Li ×1 at 0.0078 0.9935 0.5052; neighbours 4 O at 1.74–1.95 Å
Li ×1 at 0.3327 0.6710 0.6022; neighbours 4 O at 1.92–1.96 Å
Mn ×1 at 0.3309 0.1736 0.7906; neighbours 6 O at 1.87–2.16 Å, 1 V at 2.84 Å
Mn ×1 at 0.1779 0.8292 0.2851; neighbours 6 O at 1.89–1.96 Å, 1 V at 2.84 Å
Mn ×1 at 0.1786 0.3359 0.2882; neighbours 6 O at 1.89–2.19 Å
V ×1 at 0.8258 0.6608 0.7855; neighbours 6 O at 1.84–2.00 Å, 1 V at 2.81 Å
V ×1 at 0.8230 0.1705 0.7859; neighbours 6 O at 1.86–1.98 Å, 1 V at 2.81 Å, 1 Mn at 2.84 Å
V ×1 at 0.6715 0.8283 0.2879; neighbours 6 O at 1.83–2.04 Å, 1 Mn at 2.84 Å
Cr ×1 at 0.6740 0.3350 0.5145; neighbours 6 O at 1.97–2.05 Å
Cr ×1 at 0.3316 0.6710 0.0175; neighbours 6 O at 1.98–2.05 Å
O ×1 at 0.8489 0.6682 0.3932; neighbours 1 Li at 1.92 Å, 1 V at 1.94 Å, 1 Mn at 1.96 Å, 1 Cr at 2.05 Å
O ×1 at 0.9675 0.4800 0.6588; neighbours 1 Li at 1.92 Å, 1 Cr at 1.97 Å, 2 V at 1.98–2.00 Å
O ×1 at 0.6544 0.3331 0.8976; neighbours 1 Mn at 1.88 Å, 2 V at 1.95–1.97 Å, 1 Li at 1.96 Å
O ×1 at 0.0033 0.0048 0.6906; neighbours 1 Li at 1.74 Å, 1 Mn at 1.87 Å, 2 V at 1.94–1.96 Å
O ×1 at 0.0133 0.0013 0.1907; neighbours 1 Li at 1.74 Å, 2 Mn at 1.89 Å, 1 V at 1.96 Å
O ×1 at 0.8040 0.1293 0.4017; neighbours 1 V at 1.83 Å, 1 Li at 1.95 Å, 1 Cr at 1.99 Å, 1 Mn at 2.19 Å
O ×1 at 0.5461 0.5091 0.6539; neighbours 1 V at 1.84 Å, 1 Li at 1.93 Å, 1 Cr at 2.00 Å, 1 Mn at 2.16 Å
O ×1 at 0.5281 0.0480 0.6620; neighbours 1 V at 1.86 Å, 1 Li at 1.96 Å, 1 Cr at 2.02 Å, 1 Mn at 2.02 Å
O ×1 at 0.6586 0.8385 0.8917; neighbours 1 Li at 1.92 Å, 2 V at 1.96–1.99 Å, 1 Cr at 2.05 Å
O ×1 at 0.3270 0.1567 0.4014; neighbours 1 Li at 1.90 Å, 2 Mn at 1.95 Å, 1 Cr at 2.01 Å
O ×1 at 0.4731 0.9657 0.1632; neighbours 1 Mn at 1.89 Å, 1 Li at 1.95 Å, 1 Cr at 1.99 Å, 1 V at 2.04 Å
O ×1 at 0.5179 0.5550 0.1534; neighbours 1 V at 1.84 Å, 1 Li at 1.91 Å, 1 Cr at 1.98 Å, 1 Mn at 2.17 Å
O ×1 at 0.3349 0.6646 0.3932; neighbours 2 Mn at 1.89 Å, 1 Li at 1.96 Å, 1 V at 1.98 Å
O ×1 at 0.1287 0.8046 0.9020; neighbours 1 V at 1.85 Å, 1 Li at 1.93 Å, 1 Cr at 2.00 Å, 1 Mn at 2.15 Å
O ×1 at 0.0466 0.5206 0.1628; neighbours 2 Mn at 1.91–1.97 Å, 1 Li at 1.94 Å, 1 Cr at 2.00 Å
O ×1 at 0.1413 0.3242 0.9015; neighbours 1 V at 1.91 Å, 1 Li at 1.95 Å, 1 Mn at 1.99 Å, 1 Cr at 2.03 Å
Volume 270.5 Å³ per formula unit, formation energy -1490 kcal/mol

### Li4Mn3Cr3W2O16
Space group Cm (No. 8), 56 atoms in the conventional cell
Cell: a = 10.184 Å, b = 5.896 Å, c = 9.624 Å, β = 91.53 °
Li ×2 at 0.3338 0.0000 0.0874; neighbours 4 O at 1.93–1.98 Å
Li ×2 at 0.9959 0.0000 0.0136; neighbours 4 O at 1.77–2.07 Å
Li ×2 at 0.9938 0.0000 0.5131; neighbours 4 O at 1.78–1.99 Å
Li ×2 at 0.6710 0.0000 0.5941; neighbours 4 O at 1.93–2.07 Å
Mn ×2 at 0.1713 0.0000 0.7873; neighbours 6 O at 1.88–2.10 Å
Mn ×4 at 0.5836 0.7559 0.2868; neighbours 6 O at 1.96–2.25 Å
Cr ×4 at 0.4153 0.7535 0.7860; neighbours 6 O at 1.95–2.08 Å
Cr ×2 at 0.8268 0.0000 0.2833; neighbours 6 O at 1.91–2.11 Å
W ×2 at 0.3326 0.0000 0.5129; neighbours 6 O at 1.81–2.04 Å
W ×2 at 0.6663 0.0000 0.0128; neighbours 6 O at 1.87–2.03 Å
O ×4 at 0.4030 0.7566 0.4159; neighbours 1 W at 1.87 Å, 1 Li at 1.99 Å, 1 Cr at 2.11 Å, 1 Mn at 2.25 Å
O ×2 at 0.4796 0.0000 0.6607; neighbours 2 Cr at 2.01 Å, 1 W at 2.04 Å, 1 Li at 2.07 Å
O ×2 at 0.3320 0.0000 0.8871; neighbours 1 Mn at 1.88 Å, 1 Li at 1.93 Å, 2 Cr at 1.96 Å
O ×2 at 0.0045 0.0000 0.6976; neighbours 1 Li at 1.78 Å, 1 Mn at 1.89 Å, 2 Cr at 1.96 Å
O ×2 at 0.9929 0.0000 0.1971; neighbours 1 Li at 1.77 Å, 1 Cr at 1.91 Å, 2 Mn at 1.96 Å
O ×4 at 0.2657 0.7766 0.6568; neighbours 1 Cr at 1.95 Å, 1 Li at 1.98 Å, 1 W at 2.04 Å, 1 Mn at 2.07 Å
O ×2 at 0.8318 0.0000 0.8994; neighbours 1 Li at 1.98 Å, 1 W at 2.03 Å, 2 Cr at 2.05 Å
O ×2 at 0.1697 0.0000 0.4324; neighbours 1 W at 1.81 Å, 1 Li at 1.97 Å, 2 Mn at 2.22 Å
O ×4 at 0.7500 0.7869 0.1436; neighbours 1 W at 1.96 Å, 1 Li at 1.98 Å, 1 Cr at 1.99 Å, 1 Mn at 2.22 Å
O ×2 at 0.6721 0.0000 0.3934; neighbours 1 Cr at 1.92 Å, 1 Li at 1.93 Å, 2 Mn at 1.97 Å
O ×4 at 0.5879 0.7570 0.9072; neighbours 1 W at 1.92 Å, 1 Li at 2.07 Å, 1 Cr at 2.08 Å, 1 Mn at 2.10 Å
O ×2 at 0.5217 0.0000 0.1278; neighbours 1 W at 1.87 Å, 1 Li at 1.94 Å, 2 Mn at 2.18 Å
Volume 288.9 Å³ per formula unit, formation energy -1456 kcal/mol

### LiCrMo2O8
Space group P-1 (No. 2), 24 atoms in the conventional cell
Cell: a = 6.673 Å, b = 7.054 Å, c = 7.204 Å, α = 90.66 °, β = 105.96 °, γ = 110.17 °
Li ×2 at 0.2697 0.2627 0.9466; neighbours 5 O at 1.98–2.18 Å
Cr ×2 at 0.9063 0.3238 0.5999; neighbours 6 O at 1.93–1.98 Å
Mo ×2 at 0.3220 0.2282 0.4633; neighbours 4 O at 1.74–1.79 Å
Mo ×2 at 0.8329 0.2911 0.0741; neighbours 6 O at 1.71–2.53 Å
O ×2 at 0.9158 0.3839 0.3405; neighbours 1 Mo at 1.89 Å, 2 Cr at 1.93–1.96 Å
O ×2 at 0.7477 0.0331 0.0682; neighbours 1 Mo at 1.71 Å, 1 Li at 2.05 Å
O ×2 at 0.6175 0.3632 0.5483; neighbours 1 Mo at 1.79 Å, 1 Cr at 1.98 Å
O ×2 at 0.2693 0.9667 0.4584; neighbours 1 Mo at 1.75 Å, 1 Cr at 1.95 Å
O ×2 at 0.9795 0.3483 0.8823; neighbours 2 Mo at 1.87–2.39 Å, 1 Cr at 1.95 Å, 1 Li at 2.16 Å
O ×2 at 0.1861 0.2740 0.6328; neighbours 1 Mo at 1.79 Å, 1 Cr at 1.97 Å, 1 Li at 2.18 Å
O ×2 at 0.2101 0.2630 0.2230; neighbours 2 Mo at 1.74–2.53 Å, 1 Li at 2.14 Å
O ×2 at 0.5933 0.3413 0.9815; neighbours 1 Mo at 1.71 Å, 1 Li at 1.98 Å
Volume 152.0 Å³ per formula unit, formation energy -591 kcal/mol

### LiCr2Mo3O12
Space group P-1 (No. 2), 36 atoms in the conventional cell
Cell: a = 6.660 Å, b = 6.822 Å, c = 11.287 Å, α = 78.03 °, β = 85.49 °, γ = 77.18 °
Li ×2 at 0.3200 0.5627 0.4128; neighbours 5 O at 2.00–2.23 Å
Cr ×2 at 0.3060 0.1621 0.0219; neighbours 6 O at 1.93–2.01 Å
Cr ×2 at 0.6933 0.2315 0.3741; neighbours 6 O at 1.93–2.00 Å
Mo ×2 at 0.7473 0.3062 0.0492; neighbours 4 O at 1.76–1.85 Å
Mo ×2 at 0.2569 0.0946 0.3472; neighbours 4 O at 1.75–1.80 Å
Mo ×2 at 0.2074 0.2869 0.6921; neighbours 4 O at 1.72–1.83 Å
O ×2 at 0.9927 0.2003 0.3582; neighbours 1 Mo at 1.75 Å, 1 Cr at 1.96 Å
O ×2 at 0.0547 0.6398 0.3262; neighbours 1 Mo at 1.72 Å, 1 Li at 2.00 Å
O ×2 at 0.3892 0.2727 0.3876; neighbours 1 Mo at 1.80 Å, 1 Cr at 1.98 Å, 1 Li at 2.00 Å
O ×2 at 0.6758 0.3221 0.2012; neighbours 1 Mo at 1.76 Å, 1 Cr at 1.93 Å
O ×2 at 0.2938 0.4445 0.0451; neighbours 1 Mo at 1.79 Å, 1 Cr at 1.98 Å
O ×2 at 0.3285 0.0610 0.1988; neighbours 1 Mo at 1.75 Å, 1 Cr at 1.98 Å
O ×2 at 0.0115 0.1905 0.0433; neighbours 1 Mo at 1.76 Å, 1 Cr at 1.93 Å
O ×2 at 0.2627 0.2506 0.8456; neighbours 1 Mo at 1.75 Å, 1 Cr at 1.98 Å
O ×2 at 0.3378 0.4807 0.6024; neighbours 1 Mo at 1.83 Å, 1 Cr at 2.00 Å, 2 Li at 2.10–2.23 Å
O ×2 at 0.7003 0.1515 0.5538; neighbours 1 Mo at 1.79 Å, 1 Cr at 1.99 Å, 1 Li at 2.04 Å
O ×2 at 0.6124 0.1308 0.9986; neighbours 1 Mo at 1.85 Å, 2 Cr at 2.01 Å
O ×2 at 0.2960 0.0525 0.6406; neighbours 1 Mo at 1.78 Å, 1 Cr at 1.96 Å
Volume 244.5 Å³ per formula unit, formation energy -863 kcal/mol